# Lowest-energy products of mixtures of solids, 0 K (calculated)

Pm2S3 + 2 Cs -> Cs2S + 2 PmS
Formation energies (kJ/mol): Pm2S3 -1138.7; Cs 0.0; Cs2S -361.1; PmS -462.2.
ΔE = 1×(-361.1) + 2×(-462.2) − 1×(-1138.7) − 2×(0.0) ≈ -147 ± 20 kJ/mol

SbCl3 + SnCl2: no products of lower energy found

* * *

Pm2S3 + Ru: no products of lower energy found
CeS2 + Ag2S: no products of lower energy found
NiO + ZnO: no products of lower energy found
PbS + Bi: no products of lower energy found
PmBr3 + Sn: no products of lower energy found
Tc2O7 + 3 Ce2O3 ⟶ 6 CeO2 + 2 TcO2   -10.65 ± 0.4 eV
HoBr3 + LiBr: no products of lower energy found
CuBr2 + OsBr4: no products of lower energy found
Rb2Te + Eu ⟶ 2 Rb + EuTe   -0.48 ± 0.15 eV
RbBr + Pd: no products of lower energy found

* * *

Pm2S3 + Mg = MgS + 2 PmS   -29 ± 5 kcal/mol
Nd2O3 + CeO2: no products of lower energy found
3 SnSe2 + 4 La = 3 Sn + 2 La2Se3   -441 ± 11 kcal/mol

* * *

# Bond lengths by coordination number

- Pm–S: neighbours 6, average length, median 2.80 Å, average length, middle 80% 2.76–2.84 Å, crystals 6, example MgPmS3

* * *

# Lowest-energy products of mixtures of solids, 0 K

Pm2S3 + La -> LaS + 2 PmS   -2.55 ± 0.2 eV
PuSe2 + SiSe2: no products of lower energy found
Cr2S3 + 3 Eu -> 2 Cr + 3 EuS   -10.28 ± 0.3 eV
LiF + U: no products of lower energy found
OsCl4 + CaCl2: no products of lower energy found
Tc2O7 + Al2O3: no products of lower energy found
3 NdI3 + Lu -> LuI3 + 3 NdI2   -0.92 ± 0.3 eV
RbI + Hg: no products of lower energy found
ZnCl2 + Ir: no products of lower energy found
SbI3 + Tb -> Sb + TbI3   -4.70 ± 0.1 eV

* * *

Pm2S3 + K2S: no products of lower energy found

RuBr3 + NiBr2: no products of lower energy found